Crystal structure (computed, from a machine-learned potential, ±0.05 eV per atom)

KRhAs2
Space group I-4m2 (No. 119), 8 atoms in the conventional cell
Cell: a = 4.034 Å, c = 12.276 Å
K ×2; neighbours 8 As at 3.43 Å, 4 Rh at 3.67 Å, 4 K at 4.03 Å
As ×4; neighbours 2 Rh at 2.33 Å, 4 K at 3.43 Å
Rh ×2; neighbours 4 As at 2.33 Å, 4 K at 3.67 Å
Volume 99.9 Å³ per formula unit, formation energy -0.57 eV per formula unit

---

Crystal structures

### Y2Rh12As7
Space group P-3 (No. 147), 21 atoms in the conventional cell
Cell: a = 9.831 Å, c = 3.863 Å
Y ×2; neighbours 6 As at 3.05 Å, 12 Rh at 3.10–3.50 Å, 2 Y at 3.86 Å
As ×1; neighbours 6 Rh at 2.45 Å
As ×6; neighbours 7 Rh at 2.39–2.58 Å, 2 Y at 3.05 Å
Rh ×6; neighbours 4 As at 2.39–2.58 Å, 5 Rh at 2.79–2.87 Å, 3 Y at 3.10–3.50 Å
Rh ×6; neighbours 4 As at 2.42–2.51 Å, 7 Rh at 2.83–2.98 Å, 1 Y at 3.45 Å
Volume 323.4 Å³ per formula unit, formation energy -16.17 eV per formula unit

---

### Ca12Co7FeO24
Space group P2 (No. 3), 44 atoms in the conventional cell
Cell: a = 6.251 Å, b = 9.034 Å, c = 8.643 Å, β = 93.62 °
Ca ×2; neighbours 8 O at 2.33–2.53 Å
Ca ×2; neighbours 8 O at 2.33–2.52 Å
Ca ×1; neighbours 8 O at 2.33–2.53 Å
Ca ×1; neighbours 8 O at 2.33–2.52 Å
Ca ×2; neighbours 8 O at 2.33–2.53 Å
Ca ×2; neighbours 8 O at 2.33–2.53 Å
Ca ×1; neighbours 8 O at 2.33–2.53 Å
Ca ×1; neighbours 8 O at 2.33–2.53 Å
Fe ×1; neighbours 6 O at 2.05 Å, 2 Co at 2.59 Å
Co ×2; neighbours 6 O at 1.90 Å, 1 Co at 2.59 Å, 1 Fe at 2.59 Å
Co ×2; neighbours 6 O at 1.91 Å, 2 Co at 2.58 Å
Co ×1; neighbours 6 O at 2.04 Å, 2 Co at 2.58 Å
Co ×1; neighbours 6 O at 2.04 Å, 2 Co at 2.59 Å
Co ×1; neighbours 6 O at 2.05 Å, 2 Co at 2.59 Å
O ×2; neighbours 1 Co at 1.91 Å, 1 Fe at 2.05 Å, 4 Ca at 2.33–2.53 Å
O ×2; neighbours 2 Co at 1.91–2.05 Å, 4 Ca at 2.33–2.53 Å
O ×2; neighbours 1 Co at 1.91 Å, 1 Fe at 2.05 Å, 4 Ca at 2.33–2.53 Å
O ×2; neighbours 2 Co at 1.91–2.04 Å, 4 Ca at 2.33–2.53 Å
O ×2; neighbours 1 Co at 1.91 Å, 1 Fe at 2.05 Å, 4 Ca at 2.33–2.53 Å
O ×2; neighbours 2 Co at 1.91–2.04 Å, 4 Ca at 2.33–2.53 Å
O ×2; neighbours 2 Co at 1.90–2.05 Å, 4 Ca at 2.33–2.53 Å
O ×2; neighbours 2 Co at 1.91–2.05 Å, 4 Ca at 2.33–2.52 Å
O ×2; neighbours 2 Co at 1.91–2.05 Å, 4 Ca at 2.33–2.53 Å
O ×2; neighbours 2 Co at 1.91–2.04 Å, 4 Ca at 2.33–2.52 Å
O ×2; neighbours 2 Co at 1.91–2.05 Å, 4 Ca at 2.33–2.52 Å
O ×2; neighbours 2 Co at 1.91–2.04 Å, 4 Ca at 2.33–2.53 Å
Volume 487.1 Å³ per formula unit, formation energy -106.76 eV per formula unit

---

### Li7Co5O12
Space group P1 (No. 1), 24 atoms in the conventional cell
Cell: a = 4.909 Å, b = 5.603 Å, c = 7.401 Å, α = 79.04 °, β = 77.72 °, γ = 73.26 °
Li ×1; neighbours 6 O at 1.98–2.13 Å
Li ×1; neighbours 6 O at 2.04–2.12 Å
Li ×1; neighbours 6 O at 1.97–2.13 Å
Li ×1; neighbours 6 O at 2.07 Å
Li ×1; neighbours 6 O at 1.96–2.10 Å
Li ×1; neighbours 6 O at 2.05–2.14 Å
Li ×1; neighbours 6 O at 1.99–2.04 Å
Co ×1; neighbours 6 O at 1.88–1.93 Å
Co ×1; neighbours 6 O at 1.86–1.91 Å
Co ×1; neighbours 6 O at 1.88–1.93 Å
Co ×1; neighbours 6 O at 1.87–1.92 Å
Co ×1; neighbours 6 O at 1.85–1.92 Å
O ×1; neighbours 3 Co at 1.91–1.93 Å, 3 Li at 2.08–2.13 Å
O ×1; neighbours 2 Co at 1.87 Å, 4 Li at 1.98–2.05 Å
O ×1; neighbours 2 Co at 1.86 Å, 4 Li at 1.99–2.14 Å
O ×1; neighbours 3 Co at 1.91 Å, 3 Li at 2.08–2.11 Å
O ×1; neighbours 2 Co at 1.85–1.88 Å, 4 Li at 1.98–2.09 Å
O ×1; neighbours 3 Co at 1.90–1.93 Å, 3 Li at 2.07–2.11 Å
O ×1; neighbours 2 Co at 1.85–1.88 Å, 4 Li at 2.00–2.12 Å
O ×1; neighbours 3 Co at 1.90–1.93 Å, 3 Li at 2.08–2.11 Å
O ×1; neighbours 3 Co at 1.91 Å, 3 Li at 2.08–2.13 Å
O ×1; neighbours 3 Co at 1.91 Å, 3 Li at 2.08–2.11 Å
O ×1; neighbours 2 Co at 1.87 Å, 4 Li at 1.96–2.08 Å
O ×1; neighbours 2 Co at 1.88 Å, 4 Li at 1.97–2.06 Å
Volume 188.6 Å³ per formula unit, formation energy -41.75 eV per formula unit

---

### Mn4P6N12S
Space group P1 (No. 1), 23 atoms in the conventional cell
Cell: a = 6.524 Å, b = 6.905 Å, c = 7.209 Å, α = 67.21 °, β = 73.20 °, γ = 89.94 °
Mn ×1; neighbours 6 N at 2.18–2.72 Å, 1 S at 2.58 Å
Mn ×1; neighbours 4 N at 2.05–2.24 Å, 1 P at 2.65 Å
Mn ×1; neighbours 4 N at 2.06–2.44 Å
Mn ×1; neighbours 5 N at 2.15–2.45 Å
P ×1; neighbours 3 N at 1.58–1.64 Å, 1 S at 2.15 Å
P ×1; neighbours 4 N at 1.58–1.78 Å
P ×1; neighbours 3 N at 1.54–1.57 Å
P ×1; neighbours 3 N at 1.61–2.01 Å, 1 Mn at 2.65 Å
P ×1; neighbours 4 N at 1.59–1.68 Å
P ×1; neighbours 4 N at 1.60–1.65 Å
S ×1; neighbours 1 N at 1.71 Å, 1 P at 2.15 Å, 1 Mn at 2.58 Å
N ×1; neighbours 1 P at 1.58 Å, 3 Mn at 2.05–2.30 Å
N ×1; neighbours 2 P at 1.62 Å, 1 Mn at 2.20 Å
N ×1; neighbours 2 P at 1.64 Å, 1 Mn at 2.15 Å
N ×1; neighbours 1 P at 1.58 Å, 3 Mn at 2.05–2.45 Å
N ×1; neighbours 2 P at 1.59–1.62 Å, 1 Mn at 2.59 Å
N ×1; neighbours 2 P at 1.63 Å, 1 Mn at 2.18 Å
N ×1; neighbours 1 P at 1.54 Å, 3 Mn at 2.15–2.44 Å
N ×1; neighbours 2 P at 1.57–1.68 Å, 1 Mn at 2.24 Å
N ×1; neighbours 2 P at 1.57–1.63 Å, 1 Mn at 2.18 Å
N ×1; neighbours 1 S at 1.71 Å, 2 P at 1.78–2.01 Å, 1 Mn at 2.24 Å
N ×1; neighbours 2 P at 1.64–1.67 Å, 2 Mn at 2.23–2.63 Å
N ×1; neighbours 2 P at 1.60 Å, 1 Mn at 2.72 Å
Volume 284.3 Å³ per formula unit, formation energy -6.01 eV per formula unit

---

Polymorphs of RhAuCd2 (±3 kJ/mol)

A) I-4m2, 67.6 Å³ per formula unit, energy above the lowest 13.7 kJ/mol; a = 4.044 Å, c = 8.270 Å
   Cd (0.500, 0.500, 0.000): 4 Rh at 2.86 Å, 4 Au at 2.89 Å, 4 Cd at 2.89 Å
   Cd (0.500, 0.000, 0.250): 4 Au at 2.86 Å, 4 Cd at 2.89 Å, 4 Rh at 2.89 Å
   Rh (0.000, 0.000, 0.000): 8 Cd at 2.86–2.89 Å, 4 Au at 2.89 Å
   Au (0.000, 0.500, 0.250): 8 Cd at 2.86–2.89 Å, 4 Rh at 2.89 Å

B) Fm-3m, 67.4 Å³ per formula unit, energy above the lowest 0.0 kJ/mol; a = 6.459 Å
   Cd (0.750, 0.750, 0.250): 4 Au at 2.80 Å, 4 Rh at 2.80 Å, 6 Cd at 3.23 Å
   Rh (0.000, 0.000, 0.500): 8 Cd at 2.80 Å, 6 Au at 3.23 Å
   Au (0.000, 0.000, 0.000): 8 Cd at 2.80 Å, 6 Rh at 3.23 Å

---

Polymorphs of RhB (±1.3 kJ/mol)

A) P6_3/mmc, 20.7 Å³ per formula unit, energy above the lowest 40.2 kJ/mol
   B: 6 Rh at 2.19 Å
   Rh: 6 B at 2.19 Å, 8 Rh at 2.77–2.94 Å

B) P6_3/mmc, 20.0 Å³ per formula unit, energy above the lowest 0.0 kJ/mol
   B: 6 Rh at 2.19 Å
   Rh: 6 B at 2.19 Å, 12 Rh at 2.83–3.34 Å